# Relaxed crystal structures (calculated, ±0.05 eV per atom)

TlMgV4O10
Space group Cm (No. 8), 32 atoms in the conventional cell
Cell: a = 11.188 Å, b = 3.788 Å, c = 10.369 Å, β = 99.09 °
Mg ×2 at 0.0579 0.5000 0.9355; neighbours 5 O at 1.97–2.13 Å
Tl ×2 at 0.0016 0.5000 0.4919; neighbours 8 O at 2.89–2.97 Å
V ×2 at 0.3839 0.5000 0.7996; neighbours 5 O at 1.60–1.99 Å, 2 V at 2.78 Å
V ×2 at 0.1066 0.0000 0.1791; neighbours 5 O at 1.60–2.00 Å
V ×2 at 0.2026 0.0000 0.8008; neighbours 5 O at 1.60–1.98 Å, 2 V at 2.78 Å
V ×2 at 0.3076 0.5000 0.1650; neighbours 5 O at 1.60–2.02 Å
O ×2 at 0.3463 0.5000 0.3200; neighbours 1 V at 1.60 Å, 2 Tl at 2.97 Å
O ×2 at 0.1583 0.0000 0.6459; neighbours 1 V at 1.60 Å, 2 Tl at 2.89 Å
O ×2 at 0.2203 0.5000 0.8529; neighbours 3 V at 1.97–1.99 Å, 1 Mg at 2.13 Å
O ×2 at 0.2682 0.0000 0.1338; neighbours 3 V at 1.94–1.96 Å
O ×2 at 0.4393 0.5000 0.0991; neighbours 2 V at 1.72–1.92 Å
O ×2 at 0.3814 0.0000 0.8481; neighbours 3 V at 1.96–1.98 Å, 1 Mg at 2.04 Å
O ×2 at 0.1253 0.5000 0.1244; neighbours 1 Mg at 1.98 Å, 3 V at 2.00–2.02 Å
O ×2 at 0.0560 0.0000 0.8814; neighbours 2 V at 1.95–1.98 Å, 2 Mg at 1.97 Å
O ×2 at 0.3813 0.5000 0.6447; neighbours 1 V at 1.60 Å, 2 Tl at 2.93 Å
O ×2 at 0.1110 0.0000 0.3343; neighbours 1 V at 1.60 Å, 2 Tl at 2.90 Å
Volume 217.0 Å³ per formula unit, formation energy -38.02 eV per formula unit

---

LiYMo2O8
Space group P-1 (No. 2), 24 atoms in the conventional cell
Cell: a = 5.144 Å, b = 6.658 Å, c = 9.925 Å, α = 72.64 °, β = 78.64 °, γ = 67.48 °
Li ×2 at 0.9262 0.8442 0.9489; neighbours 4 O at 2.01–2.20 Å
Y ×2 at 0.1264 0.6808 0.5637; neighbours 8 O at 2.27–2.42 Å
Mo ×2 at 0.6602 0.3919 0.8029; neighbours 4 O at 1.72–1.85 Å
Mo ×2 at 0.6081 0.9494 0.3051; neighbours 5 O at 1.74–2.43 Å
O ×2 at 0.3181 0.5915 0.7705; neighbours 1 Mo at 1.77 Å, 1 Y at 2.27 Å
O ×2 at 0.6284 0.1250 0.8544; neighbours 2 Mo at 1.76–2.43 Å, 1 Li at 2.01 Å
O ×2 at 0.9029 0.4197 0.6392; neighbours 1 Mo at 1.85 Å, 2 Y at 2.31–2.35 Å
O ×2 at 0.8199 0.9611 0.1449; neighbours 1 Mo at 1.74 Å, 2 Li at 2.09–2.20 Å
O ×2 at 0.2916 0.1781 0.2906; neighbours 1 Mo at 1.75 Å, 1 Y at 2.37 Å
O ×2 at 0.7924 0.4251 0.9377; neighbours 1 Mo at 1.72 Å, 1 Li at 2.01 Å
O ×2 at 0.5326 0.6956 0.4099; neighbours 1 Mo at 1.84 Å, 2 Y at 2.35–2.42 Å
O ×2 at 0.8038 0.9925 0.4213; neighbours 1 Mo at 1.82 Å, 2 Y at 2.37–2.39 Å
Volume 149.2 Å³ per formula unit, formation energy -30.49 eV per formula unit

---

Mo3CoB3
Space group Cmcm (No. 63), 28 atoms in the conventional cell
Cell: a = 3.162 Å, b = 8.411 Å, c = 10.718 Å
Co ×4 at 0.0000 0.0000 0.5000; neighbours 4 B at 2.06 Å, 8 Mo at 2.64–2.68 Å, 2 Co at 3.16 Å
B ×8 at 0.0000 0.4136 0.3968; neighbours 1 B at 1.88 Å, 2 Co at 2.06 Å, 6 Mo at 2.32–2.51 Å
B ×4 at 0.0000 0.2922 0.2500; neighbours 2 B at 1.88 Å, 7 Mo at 2.30–2.47 Å
Mo ×8 at 0.5000 0.2116 0.3927; neighbours 6 B at 2.30–2.51 Å, 3 Co at 2.64–2.68 Å, 8 Mo at 2.84–3.16 Å
Mo ×4 at 0.5000 0.4989 0.2500; neighbours 7 B at 2.34–2.47 Å, 2 Co at 2.68 Å, 8 Mo at 2.84–3.16 Å
Volume 71.3 Å³ per formula unit, formation energy -3.44 eV per formula unit

---

Li3VOF5
Space group P1 (No. 1), 10 atoms in the conventional cell
Cell: a = 4.936 Å, b = 5.059 Å, c = 5.235 Å, α = 105.09 °, β = 106.42 °, γ = 110.94 °
Li ×1 at 0.2678 0.8531 0.5781; neighbours 4 F at 1.87–2.07 Å, 1 O at 2.16 Å
Li ×1 at 0.6946 0.3888 0.0772; neighbours 4 F at 1.86–2.00 Å, 1 O at 2.00 Å
Li ×1 at 0.9196 0.2757 0.5828; neighbours 5 F at 1.87–2.12 Å, 1 O at 2.41 Å
V ×1 at 0.0692 0.0455 0.0661; neighbours 1 O at 1.62 Å, 5 F at 1.91–2.07 Å
O ×1 at 0.9052 0.8506 0.2299; neighbours 1 V at 1.62 Å, 3 Li at 2.00–2.41 Å
F ×1 at 0.2740 0.2479 0.8276; neighbours 3 Li at 1.86–2.07 Å, 1 V at 2.07 Å
F ×1 at 0.1181 0.4369 0.3090; neighbours 3 Li at 1.93–2.12 Å, 1 V at 1.94 Å
F ×1 at 0.0334 0.6922 0.7787; neighbours 2 Li at 1.87 Å, 1 V at 1.93 Å
F ×1 at 0.5081 0.1693 0.2883; neighbours 1 V at 1.91 Å, 2 Li at 1.95 Å
F ×1 at 0.7093 0.0495 0.7933; neighbours 3 Li at 1.87–2.01 Å, 1 V at 1.95 Å
Volume 107.1 Å³ per formula unit, formation energy -30.52 eV per formula unit

---

MgTi4O8
Space group P1 (No. 1), 13 atoms in the conventional cell
Cell: a = 4.963 Å, b = 5.057 Å, c = 6.180 Å, α = 89.35 °, β = 89.38 °, γ = 74.23 °
Mg ×1 at 0.6583 0.5848 0.6361; neighbours 4 O at 1.86–2.05 Å
Ti ×1 at 0.3707 0.1494 0.6357; neighbours 4 O at 1.76–1.90 Å
Ti ×1 at 0.0269 0.7614 0.9206; neighbours 6 O at 1.82–2.25 Å, 2 Ti at 2.68–2.82 Å
Ti ×1 at 0.4825 0.7653 0.1478; neighbours 6 O at 1.93–2.19 Å, 1 Ti at 2.68 Å
Ti ×1 at 0.9953 0.2919 0.1586; neighbours 6 O at 1.78–2.24 Å, 1 Ti at 2.82 Å
O ×1 at 0.7264 0.9662 0.6610; neighbours 2 Ti at 1.76–2.25 Å, 1 Mg at 2.05 Å
O ×1 at 0.2610 0.0288 0.9048; neighbours 4 Ti at 1.89–2.24 Å
O ×1 at 0.7628 0.5224 0.9333; neighbours 1 Mg at 1.91 Å, 3 Ti at 1.97–2.07 Å
O ×1 at 0.2838 0.5169 0.6720; neighbours 2 Ti at 1.81–2.16 Å, 1 Mg at 1.99 Å
O ×1 at 0.7521 0.4906 0.3488; neighbours 2 Ti at 1.78–2.06 Å, 1 Mg at 1.86 Å
O ×1 at 0.2544 0.5111 0.1412; neighbours 3 Ti at 1.91–1.99 Å
O ×1 at 0.8031 0.9879 0.1160; neighbours 3 Ti at 1.82–2.19 Å
O ×1 at 0.2756 0.0233 0.3668; neighbours 3 Ti at 1.90–2.10 Å
Volume 149.3 Å³ per formula unit, formation energy -39.20 eV per formula unit

---

Li2MnV3O8
Space group P2_13 (No. 198), 56 atoms in the conventional cell
Cell: a = 8.313 Å
Li ×4 at 0.1336 0.8664 0.3664; neighbours 6 O at 2.04–2.20 Å
Li ×4 at 0.2476 0.7476 0.7524; neighbours 4 O at 1.93–1.99 Å
Mn ×4 at 0.9927 0.5073 0.4927; neighbours 4 O at 2.00–2.03 Å
V ×12 at 0.1291 0.6111 0.1239; neighbours 6 O at 1.79–1.98 Å, 2 V at 2.87 Å
O ×12 at 0.1070 0.1283 0.3961; neighbours 2 V at 1.79–1.98 Å, 2 Li at 1.99–2.20 Å
O ×4 at 0.1138 0.6138 0.8862; neighbours 1 Li at 1.93 Å, 3 V at 1.98 Å
O ×12 at 0.1222 0.1469 0.8486; neighbours 2 V at 1.92–1.98 Å, 1 Mn at 2.00 Å, 1 Li at 2.04 Å
O ×4 at 0.1337 0.3663 0.6337; neighbours 3 V at 1.98 Å, 1 Mn at 2.03 Å
Volume 143.6 Å³ per formula unit, formation energy -34.18 eV per formula unit